# Polymorphs of Na4P2NO16 (computed, ±7 meV/atom)

a) P-1, 402.5 Å³ per formula unit, relative energy 6 meV/atom
   Na: 4 to 5 O at 2.13–2.91 Å, 0 to 1 N at 2.46 Å
   P: 3 O at 1.51–1.53 Å, 1 N at 1.71 Å
   N: 2 P at 1.71 Å, 2 Na at 2.46 Å
   O: 0 to 1 P at 1.51–1.53 Å, 0 to 3 Na at 2.13–2.91 Å, 0 to 1 O at 1.20–1.22 Å
b) Cc, 372.0 Å³ per formula unit, relative energy 0 meV/atom
   Na: 5 to 8 O at 2.22–3.02 Å
   P: 3 O at 1.47–1.60 Å, 1 N at 1.66–1.76 Å
   N: 1 O at 1.64 Å, 2 P at 1.66–1.76 Å
   O: 0 to 1 P at 1.47–1.60 Å, 1 to 3 Na at 2.22–3.02 Å, 0 to 1 N at 1.64 Å, 0 to 1 O at 1.20–1.35 Å

---

# Polymorphs of NaLi2N

A) P6/mmm, 53.6 Å³ per formula unit, relative energy 0 meV/atom
   Na: 2 N at 2.35 Å
   Li: 3 N at 2.09 Å
   N: 6 Li at 2.09 Å, 2 Na at 2.35 Å
B) Fm-3m, 37.9 Å³ per formula unit, relative energy 187 meV/atom
   Na: 6 N at 2.67 Å
   Li: 4 N at 2.31 Å
   N: 8 Li at 2.31 Å, 6 Na at 2.67 Å

---

# Reaction energies between solids at 0 K

2 Na3N + 3 CaF2 → 6 NaF + Ca3N2   -3.36 ± 0.6 eV
2 Y2Se3 + 3 ZrI4 → 4 YI3 + 3 ZrSe2   -2.41 ± 0.8 eV
3 LiF + NdCl3 → 3 LiCl + NdF3   -0.33 ± 0.07 eV
2 K2S + HfCl4 → 4 KCl + HfS2   -5.53 ± 0.3 eV
2 AlN + Nd2Se3 → Al2Se3 + 2 NdN   5.96 ± 0.3 eV
3 Li2S + 2 GaI3 → 6 LiI + Ga2S3   -2.70 ± 0.4 eV
3 SrBr2 + 2 YCl3 → 3 SrCl2 + 2 YBr3   -0.15 ± 0.12 eV
3 Li2Se + Gd2O3 → 3 Li2O + Gd2Se3   2.63 ± 0.4 eV
AlCl3 + GdBr3 → AlBr3 + GdCl3   0.09 ± 0.06 eV
BeI2 + MgO → BeO + MgI2   -1.70 ± 0.08 eV